Relaxed crystal structure (computed, ±5 kJ/mol per atom)

### V2C
Space group P-3m1 (No. 164), 3 atoms in the conventional cell
Cell: a = 2.882 Å, c = 4.518 Å
V ×2 at 0.6667 0.3333 0.7459; neighbours 3 C at 2.02 Å, 12 V at 2.78–2.88 Å
C ×1 at 0.0000 0.0000 0.0000; neighbours 6 V at 2.02 Å
Volume 32.5 Å³ per formula unit, formation energy -141 kJ/mol
Same arrangement of atoms: W2C, Ta2C, Cr2C

---

Relaxed crystal structures (±0.05 eV/atom)

### K3Lu
Space group Pm-3m (No. 221), 4 atoms in the conventional cell
Cell: a = 6.055 Å
K ×3 at 0.5000 0.0000 0.0000
Lu ×1 at 0.5000 0.5000 0.5000
Volume 222.0 Å³ per formula unit, formation energy 0.573 eV/atom
Same arrangement of atoms: SrPb3, Rb3Na, Mg3Bi, K3Mg

### Sr2CN2
Space group Cmme (No. 67), 20 atoms in the conventional cell
Cell: a = 5.352 Å, b = 10.787 Å, c = 5.447 Å
Sr ×8 at 0.0000 0.8951 0.7446
C ×4 at 0.0000 0.7500 0.3549
N ×8 at 0.0000 0.8647 0.2469
Volume 78.6 Å³ per formula unit, formation energy -0.479 eV/atom

### CaLaFeVO6
Space group P1 (No. 1), 30 atoms in the conventional cell
Cell: a = 5.423 Å, b = 5.423 Å, c = 12.201 Å, α = 102.66 °, β = 102.22 °, γ = 91.47 °
Ca ×1 at 0.9262 0.4118 0.8375
Ca ×1 at 0.5903 0.0765 0.1709
Ca ×1 at 0.2573 0.7434 0.5036
La ×1 at 0.7421 0.2500 0.4966
La ×1 at 0.4108 0.9195 0.8297
La ×1 at 0.0755 0.5836 0.1629
V ×1 at 0.9997 0.9996 0.9991
V ×1 at 0.8311 0.8305 0.6653
V ×1 at 0.1642 0.1639 0.3332
Fe ×1 at 0.6648 0.6640 0.3316
Fe ×1 at 0.3325 0.3330 0.6667
Fe ×1 at 0.4986 0.4987 0.9993
O ×1 at 0.3585 0.4247 0.3075
O ×1 at 0.4546 0.9567 0.3317
O ×1 at 0.0253 0.0947 0.6423
O ×1 at 0.7049 0.7073 0.5011
O ×1 at 0.9558 0.9643 0.8335
O ×1 at 0.1232 0.6261 0.6644
O ×1 at 0.2033 0.7062 0.9964
O ×1 at 0.7133 0.7829 0.9752
O ×1 at 0.6212 0.6279 0.1658
O ×1 at 0.3718 0.3745 0.8325
O ×1 at 0.2915 0.2095 0.0274
O ×1 at 0.7921 0.2875 0.9978
O ×1 at 0.8749 0.3698 0.3304
O ×1 at 0.0355 0.0404 0.1662
O ×1 at 0.2876 0.2965 0.4978
O ×1 at 0.9805 0.8996 0.3605
O ×1 at 0.5417 0.0375 0.6622
O ×1 at 0.6493 0.5686 0.6947
Volume 113.7 Å³ per formula unit, formation energy -2.887 eV/atom